# Relaxed crystal structures (computed, ±0.03 eV/atom)

Li5Mn6B6O18
Space group P1 (No. 1), 35 atoms in the conventional cell
Cell: a = 5.170 Å, b = 8.072 Å, c = 9.120 Å, α = 103.48 °, β = 105.45 °, γ = 90.95 °
Li ×1 at 0.9829 0.3723 0.2872; neighbours 4 O at 1.91–1.99 Å
Li ×1 at 0.3281 0.9467 0.3557; neighbours 4 O at 1.88–2.05 Å
Li ×1 at 0.6610 0.0352 0.6351; neighbours 4 O at 1.89–2.02 Å
Li ×1 at 0.0072 0.6179 0.6947; neighbours 4 O at 1.92–2.02 Å
Li ×1 at 0.3271 0.7127 0.9732; neighbours 4 O at 1.86–2.00 Å
Mn ×1 at 0.7740 0.0376 0.2026; neighbours 5 O at 2.01–2.29 Å
Mn ×1 at 0.8719 0.6413 0.1163; neighbours 5 O at 1.90–2.05 Å
Mn ×1 at 0.5450 0.2959 0.4537; neighbours 5 O at 2.08–2.25 Å
Mn ×1 at 0.4464 0.6875 0.5463; neighbours 5 O at 2.06–2.22 Å
Mn ×1 at 0.1230 0.3558 0.8982; neighbours 5 O at 2.06–2.33 Å
Mn ×1 at 0.2290 0.9802 0.7851; neighbours 5 O at 2.06–2.38 Å
B ×1 at 0.2349 0.1458 0.1113; neighbours 3 O at 1.36–1.39 Å
B ×1 at 0.4399 0.5290 0.2289; neighbours 3 O at 1.37 Å
B ×1 at 0.0953 0.1822 0.5561; neighbours 3 O at 1.37–1.39 Å
B ×1 at 0.8853 0.8029 0.4336; neighbours 3 O at 1.36–1.42 Å
B ×1 at 0.5712 0.4963 0.7897; neighbours 3 O at 1.36–1.40 Å
B ×1 at 0.7784 0.8468 0.8837; neighbours 3 O at 1.36–1.40 Å
O ×1 at 0.9812 0.1831 0.1142; neighbours 1 B at 1.36 Å, 1 Li at 1.92 Å, 1 Mn at 2.01 Å
O ×1 at 0.6902 0.8141 0.0076; neighbours 1 B at 1.40 Å, 1 Li at 1.95 Å, 2 Mn at 2.00–2.16 Å
O ×1 at 0.2583 0.5886 0.1155; neighbours 1 B at 1.38 Å, 1 Li at 1.91 Å, 2 Mn at 2.05–2.33 Å
O ×1 at 0.4034 0.0869 0.2319; neighbours 1 B at 1.39 Å, 1 Li at 1.88 Å, 2 Mn at 2.04–2.25 Å
O ×1 at 0.7045 0.5177 0.2298; neighbours 1 B at 1.37 Å, 1 Li at 1.91 Å, 1 Mn at 1.94 Å
O ×1 at 0.3504 0.4781 0.3428; neighbours 1 B at 1.38 Å, 1 Li at 1.96 Å, 2 Mn at 2.10–2.14 Å
O ×1 at 0.9275 0.2388 0.4356; neighbours 1 B at 1.38 Å, 1 Li at 1.99 Å, 2 Mn at 2.08–2.29 Å
O ×1 at 0.9700 0.8287 0.3037; neighbours 1 B at 1.42 Å, 2 Mn at 1.94–2.24 Å, 1 Li at 1.96 Å
O ×1 at 0.3492 0.1393 0.5510; neighbours 1 B at 1.37 Å, 2 Li at 1.89–2.05 Å, 1 Mn at 2.09 Å
O ×1 at 0.6346 0.8427 0.4438; neighbours 1 B at 1.36 Å, 2 Li at 1.88–2.02 Å, 1 Mn at 2.09 Å
O ×1 at 0.0003 0.1570 0.6790; neighbours 1 B at 1.39 Å, 1 Li at 1.89 Å, 2 Mn at 2.11–2.18 Å
O ×1 at 0.0674 0.7559 0.5535; neighbours 1 B at 1.37 Å, 1 Li at 1.97 Å, 2 Mn at 2.06–2.38 Å
O ×1 at 0.6513 0.5084 0.6591; neighbours 1 B at 1.38 Å, 1 Li at 1.94 Å, 2 Mn at 2.11–2.16 Å
O ×1 at 0.3119 0.5126 0.7940; neighbours 1 B at 1.36 Å, 2 Li at 1.92–2.00 Å, 1 Mn at 2.11 Å
O ×1 at 0.5944 0.8943 0.7645; neighbours 1 B at 1.37 Å, 1 Li at 1.91 Å, 2 Mn at 2.06–2.22 Å
O ×1 at 0.7721 0.4761 0.9198; neighbours 1 B at 1.40 Å, 2 Mn at 1.90–2.11 Å
O ×1 at 0.3332 0.1735 0.9920; neighbours 1 B at 1.38 Å, 2 Mn at 2.06–2.08 Å
O ×1 at 0.0347 0.8195 0.8784; neighbours 1 B at 1.36 Å, 2 Li at 1.86–2.02 Å, 1 Mn at 2.08 Å
Volume 355.5 Å³ per formula unit, formation energy -2.445 eV/atom

---

Co2Fe3VP6O24
Space group R3 (No. 146), 108 atoms in the conventional cell
Cell: a = 8.491 Å, c = 20.334 Å
V ×3 at 0.3333 0.6667 0.8132; neighbours 6 O at 1.77–1.98 Å
Fe ×3 at 0.3333 0.6667 0.3106; neighbours 6 O at 1.92–2.10 Å
Fe ×3 at 0.3333 0.6667 0.5213; neighbours 6 O at 1.89–2.05 Å
Fe ×3 at 0.3333 0.6667 0.0245; neighbours 6 O at 1.91–2.02 Å
Co ×3 at 0.3333 0.6667 0.6668; neighbours 6 O at 2.14 Å
Co ×3 at 0.3333 0.6667 0.1647; neighbours 6 O at 2.11 Å
P ×9 at 0.2957 0.9983 0.2515; neighbours 4 O at 1.49–1.60 Å
P ×9 at 0.9605 0.6310 0.0835; neighbours 4 O at 1.50–1.57 Å
O ×9 at 0.3471 0.8679 0.9776; neighbours 1 P at 1.49 Å, 1 Fe at 1.91 Å
O ×9 at 0.4828 0.1670 0.2574; neighbours 1 P at 1.52 Å, 1 Fe at 2.05 Å, 1 Co at 2.15 Å
O ×9 at 0.5189 0.6774 0.8564; neighbours 1 P at 1.60 Å, 1 V at 1.77 Å
O ×9 at 0.3078 0.8286 0.2379; neighbours 1 P at 1.52 Å, 1 Fe at 2.10 Å, 1 Co at 2.11 Å
O ×9 at 0.5203 0.8726 0.4779; neighbours 1 P at 1.50 Å, 1 Fe at 1.89 Å
O ×9 at 0.9918 0.8288 0.0786; neighbours 1 P at 1.57 Å, 1 V at 1.98 Å, 1 Co at 2.14 Å
O ×9 at 0.1485 0.6487 0.0913; neighbours 1 P at 1.54 Å, 1 Fe at 2.02 Å, 1 Co at 2.12 Å
O ×9 at 0.1290 0.6574 0.3542; neighbours 1 P at 1.51 Å, 1 Fe at 1.92 Å
Volume 423.2 Å³ per formula unit, formation energy -2.204 eV/atom

---

PbCrO3
Space group Pm-3m (No. 221), 5 atoms in the conventional cell
Cell: a = 3.830 Å
Cr ×1 at 0.5000 0.5000 0.5000; neighbours 6 O at 1.92 Å
Pb ×1 at 0.0000 0.0000 0.0000; neighbours 12 O at 2.71 Å
O ×3 at 0.5000 0.5000 0.0000; neighbours 2 Cr at 1.92 Å, 4 Pb at 2.71 Å
Volume 56.2 Å³ per formula unit, formation energy -1.613 eV/atom